Relaxed crystal structures (computed, from a machine-learned potential, ±0.7 kcal/mol per atom)

### Li4Ba4Ti19O44
Space group P1 (No. 1), 71 atoms in the conventional cell
Cell: a = 5.779 Å, b = 9.888 Å, c = 14.025 Å, α = 89.99 °, β = 89.91 °, γ = 89.77 °
Ba: neighbours 12 O at 2.67–3.17 Å
Li: neighbours 4 to 6 O at 1.80–2.32 Å
Ti: neighbours 6 O at 1.73–2.27 Å, 0 to 2 Ti at 2.77–2.90 Å
O: neighbours 2 to 3 Ti at 1.73–2.27 Å, 0 to 2 Li at 1.80–2.32 Å, 0 to 3 Ba at 2.67–3.17 Å
Volume 801.5 Å³ per formula unit, formation energy −5310 kcal/mol

### LiBa3Ti3O8
Space group P1 (No. 1), 15 atoms in the conventional cell
Cell: a = 5.796 Å, b = 5.830 Å, c = 7.638 Å, α = 100.94 °, β = 90.40 °, γ = 119.55 °
Ba ×1 at 0.9444 0.8932 0.0501; neighbours 10 O at 2.70–3.37 Å
Ba ×1 at 0.6970 0.4024 0.6188; neighbours 10 O at 2.64–3.59 Å
Ba ×1 at 0.3177 0.6440 0.3176; neighbours 10 O at 2.66–3.16 Å
Li ×1 at 0.2021 0.4145 0.9164; neighbours 4 O at 1.84–2.22 Å
Ti ×1 at 0.0197 0.0468 0.4935; neighbours 5 O at 1.88–2.18 Å
Ti ×1 at 0.6235 0.2654 0.1619; neighbours 5 O at 1.80–2.29 Å
Ti ×1 at 0.4068 0.8136 0.7604; neighbours 4 O at 1.79–1.83 Å
O ×1 at 0.4641 0.3937 0.0392; neighbours 1 Ti at 1.80 Å, 1 Li at 1.85 Å, 4 Ba at 2.73–3.49 Å
O ×1 at 0.3325 0.1459 0.3354; neighbours 2 Ti at 2.08 Å, 4 Ba at 2.64–2.98 Å
O ×1 at 0.9260 0.3749 0.0479; neighbours 1 Ti at 1.84 Å, 1 Li at 1.84 Å, 4 Ba at 2.66–3.59 Å
O ×1 at 0.8186 0.1255 0.3455; neighbours 2 Ti at 1.88–2.29 Å, 4 Ba at 2.70–3.03 Å
O ×1 at 0.2053 0.9219 0.6569; neighbours 2 Ti at 1.81–2.08 Å, 4 Ba at 2.92–3.37 Å
O ×1 at 0.4262 0.8611 0.0050; neighbours 2 Ti at 1.83–2.13 Å, 1 Li at 2.22 Å, 3 Ba at 2.84–2.93 Å
O ×1 at 0.7220 0.9260 0.6727; neighbours 2 Ti at 1.79–2.13 Å, 4 Ba at 2.93–3.23 Å
O ×1 at 0.2274 0.4483 0.6715; neighbours 2 Ti at 1.83–2.18 Å, 1 Li at 1.92 Å, 3 Ba at 2.89–3.08 Å
Volume 218.9 Å³ per formula unit, formation energy −1019 kcal/mol

### LiBa3Ti3O8
Space group Cm (No. 8), 30 atoms in the conventional cell
Cell: a = 10.296 Å, b = 5.575 Å, c = 7.141 Å, β = 94.76 °
Ba ×2 at 0.4968 0.5000 0.9979; neighbours 11 O at 2.79–2.96 Å
Ba ×2 at 0.1990 0.5000 0.3082; neighbours 11 O at 2.68–3.22 Å
Ba ×2 at 0.3049 0.0000 0.6999; neighbours 10 O at 2.67–3.27 Å
Li ×2 at 0.4991 0.0000 0.4998; neighbours 4 O at 1.93 Å
Ti ×2 at 0.0211 0.0000 0.4770; neighbours 5 O at 1.92–2.00 Å
Ti ×2 at 0.1457 0.5000 0.8512; neighbours 5 O at 1.95–2.00 Å
Ti ×2 at 0.3359 0.0000 0.1644; neighbours 6 O at 2.02–2.17 Å
O ×4 at 0.2459 0.2529 0.9985; neighbours 2 Ti at 1.97–2.02 Å, 4 Ba at 2.67–2.93 Å
O ×4 at 0.0775 0.2545 0.6635; neighbours 1 Li at 1.93 Å, 2 Ti at 2.00 Å, 4 Ba at 2.73–3.22 Å
O ×4 at 0.4247 0.7516 0.3367; neighbours 1 Li at 1.93 Å, 2 Ti at 1.95–2.02 Å, 4 Ba at 2.71–3.27 Å
O ×2 at 0.4955 0.0000 0.9997; neighbours 2 Ti at 1.95–2.10 Å, 4 Ba at 2.78–2.91 Å
O ×2 at 0.1724 0.0000 0.3378; neighbours 2 Ti at 1.92–2.17 Å, 4 Ba at 2.81–2.90 Å
Volume 204.2 Å³ per formula unit, formation energy −1033 kcal/mol